# Crystal structure (computed, from a machine-learned potential, ±1.2 kcal/mol per atom)

Ba4Rh
Space group Imma (No. 74), 20 atoms in the conventional cell
Cell: a = 9.907 Å, b = 9.944 Å, c = 9.532 Å
Ba ×8 at 0.2952 0.7500 0.4459; neighbours 2 Rh at 3.01–3.64 Å, 12 Ba at 3.84–5.08 Å
Ba ×8 at 0.0000 0.4548 0.3038; neighbours 2 Rh at 3.01–3.70 Å, 12 Ba at 3.85–5.06 Å
Rh ×4 at 0.5000 0.7500 0.1284; neighbours 8 Ba at 3.01–3.70 Å
Volume 234.7 Å³ per formula unit, formation energy -13 kcal/mol